# Relaxed crystal structures (calculated, from a machine-learned potential, ±5 kJ/mol per atom)

### Li2VN2
Space group P-3m1 (No. 164), 5 atoms in the conventional cell
Cell: a = 2.968 Å, c = 5.409 Å
Li ×2 at 0.6667 0.3333 0.3658; neighbours 4 N at 1.90–2.28 Å
V ×1 at 0.0000 0.0000 0.0000; neighbours 6 N at 2.06 Å
N ×2 at 0.6667 0.3333 0.7876; neighbours 4 Li at 1.90–2.28 Å, 3 V at 2.06 Å
Volume 41.3 Å³ per formula unit, formation energy -360 kJ/mol

### Ca2CuSO2
Space group P1 (No. 1), 6 atoms in the conventional cell
Cell: a = 3.801 Å, b = 4.170 Å, c = 7.288 Å, α = 102.96 °, β = 102.22 °, γ = 101.28 °
Ca ×1 at 0.4249 0.3223 0.6631; neighbours 4 O at 2.28 Å, 2 S at 2.97–3.02 Å
Ca ×1 at 0.7710 0.6557 0.3378; neighbours 4 O at 2.28–2.30 Å, 2 S at 2.97–3.02 Å
Cu ×1 at 0.9878 0.0104 0.9974; neighbours 2 S at 2.14 Å
S ×1 at 0.1181 0.5339 0.0004; neighbours 2 Cu at 2.14 Å, 4 Ca at 2.97–3.02 Å
O ×1 at 0.3723 0.7601 0.5257; neighbours 4 Ca at 2.28–2.30 Å
O ×1 at 0.8258 0.2176 0.4756; neighbours 4 Ca at 2.28 Å
Volume 106.4 Å³ per formula unit, formation energy -1076 kJ/mol

### Sn2N2O
Space group P1 (No. 1), 40 atoms in the conventional cell
Cell: a = 8.680 Å, b = 8.681 Å, c = 8.690 Å, α = 109.46 °, β = 109.46 °, γ = 109.35 °
Sn ×1 at 0.5001 0.5002 0.5104; neighbours 3 N at 2.10–2.13 Å, 3 O at 2.12–2.19 Å
Sn ×1 at 0.7442 0.4627 0.2111; neighbours 4 O at 2.05–2.27 Å, 2 N at 2.08–2.10 Å
Sn ×1 at 0.7143 0.2453 0.4761; neighbours 3 N at 2.04–2.12 Å, 3 O at 2.15–2.28 Å
Sn ×1 at 0.2277 0.2666 0.9715; neighbours 2 O at 2.12–2.35 Å, 4 N at 2.13–2.15 Å
Sn ×1 at 0.2460 0.0295 0.2910; neighbours 4 N at 2.07–2.17 Å, 2 O at 2.14–2.28 Å
Sn ×1 at 0.0058 0.5021 0.0041; neighbours 5 N at 2.13–2.21 Å, 1 O at 2.26 Å
Sn ×1 at 0.9733 0.7180 0.7627; neighbours 4 N at 2.05–2.16 Å, 2 O at 2.13–2.37 Å
Sn ×1 at 0.4988 0.9962 0.9917; neighbours 4 N at 2.11–2.15 Å, 2 O at 2.19 Å
Sn ×1 at 0.0048 0.0135 0.5021; neighbours 4 N at 2.10–2.15 Å, 2 O at 2.15–2.25 Å
Sn ×1 at 0.5364 0.7820 0.2455; neighbours 3 N at 2.04–2.14 Å, 3 O at 2.10–2.25 Å
Sn ×1 at 0.4590 0.2087 0.7442; neighbours 5 N at 2.13–2.21 Å, 1 O at 2.15 Å
Sn ×1 at 0.0349 0.2878 0.2514; neighbours 4 N at 2.06–2.18 Å, 2 O at 2.19–2.29 Å
Sn ×1 at 0.7527 0.9680 0.7183; neighbours 4 N at 2.07–2.17 Å, 2 O at 2.24–2.29 Å
Sn ×1 at 0.7914 0.7652 0.0304; neighbours 4 N at 2.06–2.17 Å, 2 O at 2.23–2.31 Å
Sn ×1 at 0.2701 0.7469 0.5374; neighbours 5 N at 2.07–2.21 Å, 1 O at 2.41 Å
Sn ×1 at 0.2508 0.5367 0.7854; neighbours 6 N at 2.10–2.27 Å
N ×1 at 0.7355 0.7361 0.7637; neighbours 4 Sn at 2.11–2.14 Å
N ×1 at 0.5031 0.2667 0.5387; neighbours 4 Sn at 2.12–2.16 Å
N ×1 at 0.4699 0.2376 0.0102; neighbours 4 Sn at 2.10–2.21 Å
N ×1 at 0.7617 0.0287 0.4979; neighbours 4 Sn at 2.11–2.17 Å
N ×1 at 0.0471 0.7738 0.0469; neighbours 4 Sn at 2.07–2.16 Å
N ×1 at 0.2337 0.2754 0.7303; neighbours 4 Sn at 2.10–2.19 Å
N ×1 at 0.9664 0.2238 0.9641; neighbours 4 Sn at 2.10–2.21 Å
N ×1 at 0.2264 0.7749 0.7731; neighbours 4 Sn at 2.05–2.18 Å
N ×1 at 0.5494 0.7746 0.0022; neighbours 4 Sn at 2.06–2.27 Å
N ×1 at 0.9962 0.0475 0.2664; neighbours 4 Sn at 2.06–2.17 Å
N ×1 at 0.5439 0.0008 0.7638; neighbours 4 Sn at 2.07–2.21 Å
N ×1 at 0.9537 0.4537 0.7253; neighbours 4 Sn at 2.04–2.25 Å
N ×1 at 0.2183 0.9490 0.4928; neighbours 4 Sn at 2.07–2.19 Å
N ×1 at 0.2783 0.5490 0.0524; neighbours 4 Sn at 2.04–2.21 Å
N ×1 at 0.0178 0.5322 0.2656; neighbours 4 Sn at 2.08–2.18 Å
N ×1 at 0.2674 0.4977 0.5352; neighbours 4 Sn at 2.10–2.17 Å
O ×1 at 0.7682 0.7220 0.2716; neighbours 4 Sn at 2.05–2.31 Å
O ×1 at 0.2861 0.2725 0.2307; neighbours 4 Sn at 2.12–2.29 Å
O ×1 at 0.7242 0.4999 0.4481; neighbours 4 Sn at 2.05–2.37 Å
O ×1 at 0.4527 0.9963 0.2245; neighbours 4 Sn at 2.14–2.25 Å
O ×1 at 0.7671 0.2222 0.2472; neighbours 4 Sn at 2.15–2.27 Å
O ×1 at 0.7196 0.4683 0.9479; neighbours 4 Sn at 2.15–2.26 Å
O ×1 at 0.4946 0.7128 0.4439; neighbours 4 Sn at 2.10–2.41 Å
O ×1 at 0.0085 0.9554 0.7244; neighbours 4 Sn at 2.13–2.35 Å
Volume 63.1 Å³ per formula unit, formation energy -225 kJ/mol

### LiSi
Space group I4_1/a (No. 88), 32 atoms in the conventional cell, origin choice 2
Cell: a = 9.277 Å, c = 5.718 Å
Li ×16 at 0.9194 0.3847 0.9477; neighbours 5 Si at 2.61–2.88 Å, 6 Li at 2.68–3.05 Å
Si ×16 at 0.3892 0.9525 0.9061; neighbours 3 Si at 2.40–2.48 Å, 5 Li at 2.61–2.88 Å
Volume 30.8 Å³ per formula unit, formation energy -37 kJ/mol

### K2AuTaF6
Space group P-1 (No. 2), 10 atoms in the conventional cell
Cell: a = 5.342 Å, b = 6.796 Å, c = 6.869 Å, α = 69.56 °, β = 70.43 °, γ = 70.26 °
K ×2 at 0.1560 0.3016 0.3035; neighbours 5 F at 2.62–2.81 Å
Ta ×1 at 0.0000 0.0000 0.0000; neighbours 6 F at 1.89 Å
Au ×1 at 0.5000 0.5000 0.5000
F ×2 at 0.3866 0.9059 0.9122; neighbours 1 Ta at 1.89 Å, 1 K at 2.62 Å
F ×2 at 0.0137 0.9478 0.2877; neighbours 1 Ta at 1.90 Å, 2 K at 2.75–2.80 Å
F ×2 at 0.0183 0.2893 0.9485; neighbours 1 Ta at 1.90 Å, 2 K at 2.75–2.81 Å
Volume 213.2 Å³ per formula unit, formation energy -2590 kJ/mol

### MgCe2V2O8
Space group C2 (No. 5), 26 atoms in the conventional cell
Cell: a = 6.486 Å, b = 14.294 Å, c = 5.044 Å, β = 128.04 °
Ce ×2 at 0.5000 0.6496 0.5000; neighbours 6 O at 2.12–2.46 Å
Ce ×2 at 0.5000 0.3320 0.0000; neighbours 6 O at 2.14–2.34 Å
Mg ×2 at 0.0000 0.4828 0.5000; neighbours 4 O at 1.95–1.97 Å
V ×2 at 0.0000 0.6812 0.5000; neighbours 6 O at 1.99–2.08 Å
V ×2 at 0.0000 0.3136 0.0000; neighbours 6 O at 1.97–2.16 Å
O ×4 at 0.7813 0.5800 0.4840; neighbours 1 Mg at 1.95 Å, 1 V at 1.99 Å, 1 Ce at 2.12 Å
O ×4 at 0.2458 0.2760 0.4757; neighbours 2 V at 1.97–2.08 Å, 2 Ce at 2.23–2.46 Å
O ×4 at 0.1798 0.4081 0.9151; neighbours 1 Mg at 1.97 Å, 1 V at 2.00 Å, 1 Ce at 2.14 Å
O ×4 at 0.7568 0.7143 0.0130; neighbours 2 V at 1.99–2.16 Å, 2 Ce at 2.24–2.34 Å
Volume 184.1 Å³ per formula unit, formation energy -3782 kJ/mol